Relaxed crystal structure (computed, ±0.05 eV/atom)

### HfCu2Al
Space group Fm-3m (No. 225), 16 atoms in the conventional cell
Cell: a = 6.165 Å
Hf ×4 at 0.0000 0.5000 0.5000; neighbours 8 Cu at 2.67 Å, 6 Al at 3.08 Å, 12 Hf at 4.36 Å
Al ×4 at 0.5000 0.0000 0.0000; neighbours 8 Cu at 2.67 Å, 6 Hf at 3.08 Å
Cu ×8 at 0.7500 0.2500 0.7500; neighbours 4 Hf at 2.67 Å, 4 Al at 2.67 Å, 6 Cu at 3.08 Å
Volume 58.6 Å³ per formula unit, formation energy -0.340 eV/atom
Same arrangement of atoms: ErZrRu2, MgPmAg2, LiNpRh2, LuCo2Sn

Relaxed crystal structure (±0.03 eV per atom)

### La3Cl
Space group Cmmm (No. 65), 8 atoms in the conventional cell
Cell: a = 5.940 Å, b = 11.326 Å, c = 3.876 Å
La ×4 at 0.5000 0.8082 0.0000
La ×2 at 0.5000 0.5000 0.5000
Cl ×2 at 0.0000 0.5000 0.5000
Volume 130.4 Å³ per formula unit, formation energy -3.38 eV per formula unit